# Crystal structures (calculated, ±0.7 kcal/mol per atom)

Li6Ni9P8O32
Space group P-1 (No. 2), 55 atoms in the conventional cell
Cell: a = 8.473 Å, b = 8.635 Å, c = 8.753 Å, α = 99.72 °, β = 110.45 °, γ = 101.73 °
Li ×2 at 0.8921 0.6448 0.0169
Li ×2 at 0.7281 0.0272 0.2754
Li ×2 at 0.3075 0.3119 0.3455
Ni ×1 at 0.5000 0.5000 0.0000
Ni ×2 at 0.2940 0.7914 0.0544
Ni ×2 at 0.8746 0.7085 0.4342
Ni ×1 at 0.0000 0.0000 0.0000
Ni ×2 at 0.7025 0.3210 0.4576
Ni ×1 at 0.5000 0.0000 0.5000
P ×2 at 0.9733 0.4044 0.2835
P ×2 at 0.3925 0.1568 0.0920
P ×2 at 0.4753 0.6628 0.2856
P ×2 at 0.1161 0.9520 0.3407
O ×2 at 0.9531 0.3099 0.1117
O ×2 at 0.6797 0.0130 0.0340
O ×2 at 0.5100 0.2770 0.0371
O ×2 at 0.9313 0.8898 0.3317
O ×2 at 0.9234 0.5610 0.2666
O ×2 at 0.6265 0.6094 0.2568
O ×2 at 0.3106 0.5688 0.1218
O ×2 at 0.2308 0.2117 0.0938
O ×2 at 0.4938 0.8470 0.2925
O ×2 at 0.8726 0.2887 0.3576
O ×2 at 0.1195 0.8930 0.1647
O ×2 at 0.5003 0.1491 0.2718
O ×2 at 0.8217 0.8618 0.6020
O ×2 at 0.8335 0.5527 0.5858
O ×2 at 0.4681 0.6324 0.4480
O ×2 at 0.2528 0.8852 0.4626
Volume 567.0 Å³ per formula unit, formation energy -2766 kcal/mol

LiNiP2O7
Space group P1 (No. 1), 22 atoms in the conventional cell
Cell: a = 4.768 Å, b = 6.385 Å, c = 8.408 Å, α = 111.37 °, β = 90.76 °, γ = 90.87 °
Li ×1 at 0.2633 0.1690 0.9914
Li ×1 at 0.8159 0.4520 0.5383
Ni ×1 at 0.2492 0.0625 0.2776
Ni ×1 at 0.7546 0.9267 0.7294
P ×1 at 0.7546 0.2811 0.1643
P ×1 at 0.7271 0.7701 0.3212
P ×1 at 0.2429 0.7117 0.8380
P ×1 at 0.2739 0.2247 0.6855
O ×1 at 0.2933 0.4669 0.8390
O ×1 at 0.9106 0.9078 0.2510
O ×1 at 0.0689 0.2764 0.2056
O ×1 at 0.0947 0.0950 0.7684
O ×1 at 0.1503 0.2552 0.5305
O ×1 at 0.9361 0.6932 0.7713
O ×1 at 0.2849 0.8759 0.0143
O ×1 at 0.4244 0.8508 0.3405
O ×1 at 0.4369 0.7426 0.7038
O ×1 at 0.8291 0.7314 0.4785
O ×1 at 0.5769 0.2511 0.3052
O ×1 at 0.6688 0.1393 0.9856
O ×1 at 0.7094 0.5290 0.1702
O ×1 at 0.5750 0.1461 0.6649
Volume 119.2 Å³ per formula unit, formation energy -539 kcal/mol

Li5NiP3O11
Space group P-1 (No. 2), 40 atoms in the conventional cell
Cell: a = 5.173 Å, b = 8.366 Å, c = 9.441 Å, α = 84.50 °, β = 89.97 °, γ = 86.42 °
Li ×2 at 0.7762 0.6822 0.6507
Li ×2 at 0.7043 0.3813 0.1719
Li ×2 at 0.7022 0.6297 0.3261
Li ×2 at 0.8089 0.3973 0.8393
Li ×2 at 0.4840 0.9799 0.1493
Ni ×1 at 0.0000 0.0000 0.0000
Ni ×1 at 0.5000 0.0000 0.5000
P ×2 at 0.9894 0.0573 0.6829
P ×2 at 0.8001 0.7082 0.9837
P ×2 at 0.7396 0.3383 0.5220
O ×2 at 0.0801 0.7473 0.9426
O ×2 at 0.9847 0.2243 0.5826
O ×2 at 0.8662 0.1102 0.8189
O ×2 at 0.8028 0.6037 0.1271
O ×2 at 0.8420 0.4143 0.3836
O ×2 at 0.7258 0.9942 0.3058
O ×2 at 0.8207 0.9408 0.6212
O ×2 at 0.6725 0.4459 0.6385
O ×2 at 0.6714 0.6264 0.8661
O ×2 at 0.6630 0.8740 0.0041
O ×2 at 0.4898 0.7625 0.4971
Volume 203.0 Å³ per formula unit, formation energy -1152 kcal/mol

LiNi4P3O12
Space group Pm (No. 6), 80 atoms in the conventional cell
Cell: a = 8.874 Å, b = 6.301 Å, c = 14.305 Å, β = 90.24 °
Li: neighbours 4 O at 1.97–2.30 Å
Ni: neighbours 4 to 6 O at 1.92–2.31 Å
P: neighbours 4 O at 1.49–1.61 Å
O: neighbours 1 P at 1.49–1.61 Å, 1 to 3 Ni at 1.92–2.31 Å, 0 to 1 Li at 1.97–2.30 Å
Volume 200.0 Å³ per formula unit, formation energy -958 kcal/mol

---

# Crystal structures (±0.03 eV/atom)

### LiNiPO4
Space group Pnma (No. 62), 28 atoms in the conventional cell
Cell: a = 10.040 Å, b = 6.057 Å, c = 4.614 Å
Li ×4 at 0.7157 0.2500 0.9870; neighbours 6 O at 1.99–2.28 Å
Ni ×4 at 0.5000 0.0000 0.5000; neighbours 6 O at 2.04–2.10 Å
P ×4 at 0.5933 0.7500 0.9168; neighbours 4 O at 1.53–1.58 Å
O ×4 at 0.5499 0.2500 0.2249; neighbours 1 P at 1.58 Å, 1 Li at 1.99 Å, 2 Ni at 2.04 Å
O ×4 at 0.5861 0.7500 0.2493; neighbours 1 P at 1.54 Å, 2 Ni at 2.09 Å, 1 Li at 2.27 Å
O ×8 at 0.6578 0.5418 0.7919; neighbours 1 P at 1.53 Å, 2 Li at 2.07–2.28 Å, 1 Ni at 2.10 Å
Volume 70.1 Å³ per formula unit, formation energy -2.268 eV/atom

---

### Li2NiP2O8
Space group P2_1 (No. 4), 52 atoms in the conventional cell
Cell: a = 8.151 Å, b = 10.388 Å, c = 8.176 Å, β = 104.45 °
Li ×2 at 0.5841 0.1767 0.8310; neighbours 4 O at 1.91–2.01 Å
Li ×2 at 0.6204 0.3415 0.3541; neighbours 4 O at 1.88–2.03 Å
Li ×2 at 0.5813 0.4399 0.0329; neighbours 4 O at 1.87–2.12 Å
Li ×2 at 0.6522 0.8471 0.4229; neighbours 4 O at 1.89–2.06 Å
Ni ×2 at 0.0727 0.3283 0.8174; neighbours 4 O at 1.79–1.91 Å
Ni ×2 at 0.8870 0.6515 0.6794; neighbours 4 O at 1.80–1.89 Å
P ×2 at 0.2613 0.5768 0.7967; neighbours 4 O at 1.52–1.55 Å
P ×2 at 0.2185 0.0989 0.6938; neighbours 4 O at 1.50–1.58 Å
P ×2 at 0.7658 0.8957 0.8072; neighbours 4 O at 1.51–1.54 Å
P ×2 at 0.3028 0.9140 0.2862; neighbours 4 O at 1.50–1.57 Å
O ×2 at 0.9120 0.8760 0.9606; neighbours 1 P at 1.51 Å, 1 Ni at 1.86 Å
O ×2 at 0.0782 0.1038 0.5234; neighbours 1 P at 1.57 Å, 1 Ni at 1.82 Å
O ×2 at 0.7311 0.5613 0.7527; neighbours 1 P at 1.57 Å, 1 Ni at 1.80 Å
O ×2 at 0.1338 0.8603 0.3175; neighbours 1 P at 1.57 Å, 1 Ni at 1.80 Å
O ×2 at 0.2639 0.9636 0.7510; neighbours 1 P at 1.50 Å, 2 Li at 1.91 Å
O ×2 at 0.4124 0.5887 0.9491; neighbours 1 P at 1.52 Å, 2 Li at 2.01–2.07 Å
O ×2 at 0.2781 0.5367 0.2413; neighbours 1 P at 1.54 Å, 1 Li at 2.01 Å
O ×2 at 0.3657 0.1815 0.6776; neighbours 1 P at 1.51 Å, 2 Li at 1.90 Å
O ×2 at 0.6587 0.1512 0.3286; neighbours 1 P at 1.55 Å, 1 Li at 2.02 Å
O ×2 at 0.8676 0.6619 0.1727; neighbours 1 P at 1.58 Å, 1 Ni at 1.79 Å
O ×2 at 0.6529 0.3522 0.8636; neighbours 1 P at 1.50 Å, 2 Li at 1.87–1.91 Å
O ×2 at 0.5915 0.8634 0.8363; neighbours 1 P at 1.53 Å, 2 Li at 2.03–2.12 Å
O ×2 at 0.8031 0.8215 0.6576; neighbours 1 P at 1.54 Å, 1 Ni at 1.89 Å, 1 Li at 2.02 Å
O ×2 at 0.2268 0.4360 0.7393; neighbours 1 P at 1.54 Å, 1 Ni at 1.91 Å, 1 Li at 2.06 Å
O ×2 at 0.4366 0.8954 0.4482; neighbours 1 P at 1.50 Å, 2 Li at 1.88 Å
O ×2 at 0.1025 0.6400 0.8242; neighbours 1 P at 1.52 Å, 1 Ni at 1.86 Å
Volume 167.6 Å³ per formula unit, formation energy -1.983 eV/atom

---

### LiNiP2O7
Space group P2_1 (No. 4), 22 atoms in the conventional cell
Cell: a = 4.779 Å, b = 8.176 Å, c = 6.813 Å, β = 107.18 °
Li ×2 at 0.8475 0.5091 0.3120; neighbours 5 O at 1.90–2.12 Å
Ni ×2 at 0.8108 0.1549 0.3077; neighbours 5 O at 1.85–1.97 Å
P ×2 at 0.5848 0.8174 0.4470; neighbours 4 O at 1.51–1.59 Å
P ×2 at 0.8332 0.2071 0.9500; neighbours 4 O at 1.46–1.57 Å
O ×2 at 0.9276 0.6702 0.1354; neighbours 1 P at 1.46 Å, 1 Li at 1.90 Å
O ×2 at 0.9017 0.3161 0.1469; neighbours 1 P at 1.56 Å, 1 Ni at 1.85 Å, 1 Li at 2.00 Å
O ×2 at 0.7492 0.9786 0.4683; neighbours 1 P at 1.52 Å, 1 Ni at 1.89 Å, 1 Li at 2.08 Å
O ×2 at 0.7870 0.6713 0.5059; neighbours 1 P at 1.51 Å, 1 Li at 1.95 Å, 1 Ni at 1.97 Å
O ×2 at 0.6444 0.3238 0.4398; neighbours 1 P at 1.52 Å, 1 Ni at 1.94 Å, 1 Li at 2.12 Å
O ×2 at 0.2852 0.5592 0.9523; neighbours 1 P at 1.56 Å, 1 Ni at 1.87 Å
O ×2 at 0.4258 0.7994 0.2071; neighbours 2 P at 1.57–1.59 Å
Volume 127.2 Å³ per formula unit, formation energy -2.106 eV/atom

---

### LiNi4P3O12
Space group I-42d (No. 122), 80 atoms in the conventional cell
Cell: a = 6.527 Å, c = 18.174 Å
Li ×4 at 0.0000 0.5000 0.2500; neighbours 4 O at 2.14 Å
Ni ×8 at 0.5000 0.5000 0.2269; neighbours 6 O at 2.04–2.14 Å
Ni ×8 at 0.2500 0.7548 0.3750; neighbours 6 O at 1.98–2.07 Å
P ×8 at 0.8507 0.2500 0.1250; neighbours 4 O at 1.53–1.56 Å
P ×4 at 0.0000 0.0000 0.5000; neighbours 4 O at 1.54 Å
O ×16 at 0.5510 0.8039 0.2068; neighbours 1 P at 1.54 Å, 2 Ni at 1.98–2.04 Å
O ×16 at 0.7299 0.0578 0.1045; neighbours 1 P at 1.53 Å, 2 Ni at 2.05–2.14 Å
O ×16 at 0.0005 0.7845 0.1913; neighbours 1 P at 1.56 Å, 2 Ni at 2.05–2.07 Å, 1 Li at 2.14 Å
Volume 193.5 Å³ per formula unit, formation energy -2.115 eV/atom
Same arrangement of atoms: LiMg4V3O12, LiV4P3O12, LiFe4P3O12, LiMn4P3O12